## Relaxed crystal structures (calculated, machine-learned potential, ±3 kJ/mol per atom)

### O2
Space group P4_12_12 (No. 92), 12 atoms in the conventional cell
Cell: a = 4.102 Å, c = 10.991 Å
O ×8; neighbours 1 O at 1.27 Å
O ×4; neighbours 2 O at 1.27 Å
Volume 30.8 Å³ per formula unit, formation energy 83 kJ/mol

### O2
Space group C2/m (No. 12), 16 atoms in the conventional cell
Cell: a = 10.467 Å, b = 6.469 Å, c = 4.160 Å, β = 107.78 °
O ×4; neighbours 1 O at 1.21 Å
O ×4; neighbours 1 O at 1.21 Å
O ×8; neighbours 1 O at 1.21 Å
Volume 33.5 Å³ per formula unit, formation energy -11 kJ/mol

### OsO4
Space group I-42m (No. 121), 10 atoms in the conventional cell
Cell: a = 4.380 Å, c = 8.044 Å
Os ×2; neighbours 4 O at 1.70 Å
O ×8; neighbours 1 Os at 1.70 Å
Volume 77.2 Å³ per formula unit, formation energy -401 kJ/mol

### PrOsPO
Space group P4/nmm (No. 129), 8 atoms in the conventional cell
Cell: a = 4.013 Å, c = 8.148 Å
Pr ×2; neighbours 4 O at 2.32 Å, 4 P at 3.30 Å, 4 Os at 3.53 Å
P ×2; neighbours 4 Os at 2.34 Å, 4 Pr at 3.30 Å
Os ×2; neighbours 4 P at 2.34 Å, 4 Os at 2.84 Å, 4 Pr at 3.53 Å
O ×2; neighbours 4 Pr at 2.32 Å
Volume 65.6 Å³ per formula unit, formation energy -767 kJ/mol
Same arrangement of atoms: CoLaPO, SmFeAsO, LaFePO, CeRuPO